Crystal structure (computed, from a machine-learned potential, ±1.2 kcal/mol per atom)

Ca11Co2N10
Space group Pmn2_1 (No. 31), 46 atoms in the conventional cell
Cell: a = 3.645 Å, b = 14.332 Å, c = 14.851 Å
Ca ×2 at 0.0000 0.2278 0.5153; neighbours 6 N at 2.47–2.65 Å
Ca ×2 at 0.0000 0.9812 0.0545; neighbours 5 N at 2.31–2.67 Å
Ca ×2 at 0.0000 0.5781 0.9550; neighbours 5 N at 2.37–2.54 Å
Ca ×2 at 0.0000 0.7741 0.2124; neighbours 5 N at 2.38–2.60 Å
Ca ×2 at 0.0000 0.7697 0.8220; neighbours 6 N at 2.28–2.83 Å
Ca ×2 at 0.0000 0.0405 0.3729; neighbours 5 N at 2.43–2.60 Å
Ca ×2 at 0.0000 0.4157 0.6507; neighbours 6 N at 2.43–2.86 Å
Ca ×2 at 0.0000 0.8217 0.6231; neighbours 4 N at 2.35–2.46 Å
Ca ×2 at 0.0000 0.6054 0.3532; neighbours 4 N at 2.38–2.64 Å
Ca ×2 at 0.0000 0.3989 0.0669; neighbours 4 N at 2.31–2.60 Å
Ca ×2 at 0.0000 0.1677 0.9063; neighbours 3 N at 2.39–2.42 Å
Co ×2 at 0.0000 0.0310 0.7163; neighbours 2 N at 1.65 Å
Co ×2 at 0.0000 0.3683 0.2597; neighbours 3 N at 1.68–1.76 Å
N ×2 at 0.0000 0.8716 0.9402; neighbours 6 Ca at 2.28–2.57 Å
N ×2 at 0.0000 0.6734 0.0853; neighbours 6 Ca at 2.37–2.53 Å
N ×2 at 0.0000 0.5323 0.4989; neighbours 6 Ca at 2.31–2.81 Å
N ×2 at 0.0000 0.9050 0.4870; neighbours 6 Ca at 2.35–2.64 Å
N ×2 at 0.0000 0.2988 0.8069; neighbours 6 Ca at 2.38–2.86 Å
N ×2 at 0.0000 0.2752 0.1829; neighbours 1 Co at 1.76 Å, 5 Ca at 2.46–2.83 Å
N ×2 at 0.0000 0.9223 0.7531; neighbours 1 Co at 1.65 Å, 4 Ca at 2.41–2.60 Å
N ×2 at 0.0000 0.4795 0.2237; neighbours 1 Co at 1.68 Å, 4 Ca at 2.60–2.64 Å
N ×2 at 0.0000 0.1183 0.6437; neighbours 1 Co at 1.65 Å, 5 Ca at 2.47–2.67 Å
N ×2 at 0.0000 0.3346 0.3701; neighbours 1 Co at 1.71 Å, 5 Ca at 2.46–2.65 Å
Volume 387.9 Å³ per formula unit, formation energy -318 kcal/mol